## ReTl polymorphs (calculated, ±0.3 kcal/mol)

1) Imma, 38.9 Å³ per formula unit, relative energy 6.6 kcal/mol
   Tl: 8 Re at 2.86–3.65 Å, 4 Tl at 2.86–3.30 Å
   Re: 4 Re at 2.55–2.86 Å, 8 Tl at 2.86–3.65 Å
2) R-3m, 39.9 Å³ per formula unit, relative energy 0.0 kcal/mol
   Tl: 7 Re at 2.90–3.11 Å, 4 Tl at 2.98–3.23 Å
   Re: 3 Re at 2.56 Å, 7 Tl at 2.90–3.11 Å

* * *

## U2Re2C3 polymorphs (±5 kJ/mol)

a) C2/m, 95.2 Å³ per formula unit, energy above the lowest 0.0 kJ/mol
   U: 5 C at 2.41–2.47 Å, 8 U at 3.15–4.59 Å, 7 Re at 3.18–3.31 Å
   Re: 4 C at 2.04–2.14 Å, 4 Re at 2.78–3.15 Å, 7 U at 3.18–3.31 Å
   C: 3 Re at 2.10–2.14 Å, 3 U at 2.41–2.44 Å
   C: 2 Re at 2.04 Å, 4 U at 2.47 Å

b) C2/m, 94.5 Å³ per formula unit, energy above the lowest 56.7 kJ/mol
   U: 5 C at 2.42–2.45 Å, 10 U at 3.08–4.89 Å, 7 Re at 3.18–3.29 Å
   Re: 4 C at 2.08–2.16 Å, 4 Re at 2.74–3.08 Å, 7 U at 3.18–3.29 Å
   C: 2 Re at 2.08 Å, 4 U at 2.45 Å
   C: 3 Re at 2.10–2.16 Å, 3 U at 2.42 Å

* * *

## Relaxed crystal structures (±0.07 eV/atom)

### U4Re7Si6
Space group Im-3m (No. 229), 34 atoms in the conventional cell
Cell: a = 8.208 Å
U ×8 at 0.7500 0.7500 0.7500
Re ×12 at 0.5000 0.0000 0.7500
Re ×2 at 0.5000 0.5000 0.5000
Si ×12 at 0.5000 0.5000 0.8095
Volume 276.5 Å³ per formula unit, formation energy -0.489 eV/atom

---

### Na9Mg10Nb2P3S15O72
Space group P1 (No. 1), 111 atoms in the conventional cell
Cell: a = 8.615 Å, b = 8.620 Å, c = 21.819 Å, α = 90.02 °, β = 90.20 °, γ = 119.94 °
Na: neighbours 6 to 8 O at 2.27–3.02 Å
Mg: neighbours 6 O at 1.91–2.28 Å
Nb: neighbours 6 O at 1.84–2.03 Å
P: neighbours 4 O at 1.48–1.66 Å
S: neighbours 4 O at 1.44–1.54 Å
O: neighbours 0 to 1 P at 1.48–1.66 Å, 0 to 1 Mg at 1.91–2.28 Å, 0 to 2 Na at 2.27–3.02 Å, 0 to 1 S at 1.44–1.54 Å, 0 to 1 Nb at 1.84–2.03 Å
Volume 1404.1 Å³ per formula unit, formation energy -2.239 eV/atom

---

### Zr3Cr2Ga6
Space group Pmmn (No. 59), 22 atoms in the conventional cell, origin choice 2
Cell: a = 5.352 Å, b = 8.749 Å, c = 7.725 Å
Zr ×4 at 0.2500 0.5286 0.3492
Zr ×2 at 0.2500 0.2500 0.7816
Cr ×4 at 0.0000 0.0000 0.0000
Ga ×4 at 0.2500 0.9375 0.7328
Ga ×2 at 0.2500 0.2500 0.1336
Ga ×2 at 0.7500 0.2500 0.9362
Ga ×4 at 0.0098 0.2500 0.4602
Volume 180.9 Å³ per formula unit, formation energy -0.496 eV/atom

---

### MgLa4
Space group C2/m (No. 12), 10 atoms in the conventional cell
Cell: a = 13.301 Å, b = 3.961 Å, c = 9.402 Å, β = 134.74 °
La ×4 at 0.0848 0.0000 0.8620
La ×4 at 0.2238 0.5000 0.3085
Mg ×2 at 0.5000 0.0000 0.5000
Volume 175.9 Å³ per formula unit, formation energy -0.036 eV/atom

---

### AgPbSb3S6
Space group P2_1/c (No. 14), 176 atoms in the conventional cell
Cell: a = 19.021 Å, b = 17.087 Å, c = 13.006 Å, β = 90.12 °
Ag ×4 at 0.8554 0.1838 0.3454
Ag ×4 at 0.6447 0.8237 0.8330
Ag ×4 at 0.8552 0.9476 0.3268
Ag ×4 at 0.6343 0.0721 0.8308
Sb ×4 at 0.6204 0.3093 0.8471
Sb ×4 at 0.4551 0.7004 0.8887
Sb ×4 at 0.9474 0.1849 0.6270
Sb ×4 at 0.9480 0.8128 0.1271
Sb ×4 at 0.5573 0.6725 0.6350
Sb ×4 at 0.8621 0.8101 0.8780
Sb ×4 at 0.6504 0.9345 0.3827
Sb ×4 at 0.5601 0.9359 0.6272
Sb ×4 at 0.8759 0.0668 0.8563
Sb ×4 at 0.9407 0.0795 0.1304
Sb ×4 at 0.5442 0.4389 0.6206
Sb ×4 at 0.0471 0.0500 0.3804
Pb ×4 at 0.7419 0.1724 0.0727
Pb ×4 at 0.7485 0.6906 0.1098
Pb ×4 at 0.7554 0.9305 0.0918
Pb ×4 at 0.7545 0.0689 0.5895
S ×4 at 0.8994 0.3021 0.5273
S ×4 at 0.5158 0.8011 0.7943
S ×4 at 0.6075 0.8312 0.5097
S ×4 at 0.6548 0.2072 0.7183
S ×4 at 0.5947 0.3525 0.4925
S ×4 at 0.9970 0.1608 0.2678
S ×4 at 0.6710 0.6893 0.7191
S ×4 at 0.7324 0.3071 0.9351
S ×4 at 0.9081 0.7103 0.0038
S ×4 at 0.8399 0.8128 0.2275
S ×4 at 0.7435 0.8030 0.9549
S ×4 at 0.8430 0.1807 0.7465
S ×4 at 0.5968 0.0373 0.5020
S ×4 at 0.5035 0.5915 0.7759
S ×4 at 0.8437 0.9624 0.7277
S ×4 at 0.5985 0.5587 0.5295
S ×4 at 0.6516 0.4230 0.7355
S ×4 at 0.9851 0.9520 0.2826
S ×4 at 0.7590 0.0526 0.9293
S ×4 at 0.8963 0.0934 0.5052
S ×4 at 0.9024 0.9162 0.0094
S ×4 at 0.6649 0.9491 0.7287
S ×4 at 0.7681 0.9397 0.4654
S ×4 at 0.8278 0.0692 0.2131
Volume 264.2 Å³ per formula unit, formation energy -0.327 eV/atom

---

### CsCuN
Space group P-1 (No. 2), 12 atoms in the conventional cell
Cell: a = 3.628 Å, b = 6.229 Å, c = 11.598 Å, α = 90.00 °, β = 89.89 °, γ = 89.73 °
Cs ×2 at 0.7526 0.0944 0.3490
Cs ×2 at 0.2433 0.4056 0.8490
Cu ×2 at 0.2505 0.5788 0.4312
Cu ×2 at 0.7498 0.9213 0.9312
N ×2 at 0.7490 0.1326 0.0717
N ×2 at 0.2505 0.3674 0.5716
Volume 65.5 Å³ per formula unit, formation energy 0.302 eV/atom

* * *

## Relaxed crystal structure

URe2
Space group Cmcm (No. 63), 24 atoms in the conventional cell
Cell: a = 5.722 Å, b = 8.756 Å, c = 8.617 Å
U ×8 at 0.0000 0.1583 0.0670; neighbours 4 U at 3.00–3.48 Å, 12 Re at 3.03–3.27 Å
Re ×4 at 0.0000 0.3279 0.7500; neighbours 6 Re at 2.54–2.69 Å, 6 U at 3.11–3.27 Å
Re ×8 at 0.7511 0.0881 0.7500; neighbours 6 Re at 2.54–2.87 Å, 6 U at 3.03–3.14 Å
Re ×4 at 0.0000 0.5000 0.5000; neighbours 6 Re at 2.63–2.70 Å, 6 U at 3.05–3.23 Å
Volume 54.0 Å³ per formula unit, formation energy -0.043 eV/atom

* * *

## AlW2ReO8 polymorphs (±8 kJ/mol)

1) P1, 135.3 Å³ per formula unit, energy above the lowest 135.8 kJ/mol
   Al: 5 O at 1.72–2.09 Å
   Re: 6 O at 1.99–2.17 Å, 2 W at 2.56–2.63 Å
   W: 6 O at 1.78–2.21 Å, 1 Re at 2.56–2.63 Å
   O: 0 to 1 Al at 1.72–2.09 Å, 1 to 2 W at 1.78–2.21 Å, 0 to 1 Re at 1.99–2.17 Å

2) P-1, 123.9 Å³ per formula unit, energy above the lowest 0.0 kJ/mol
   Al: 6 O at 1.86–2.01 Å
   Re: 6 O at 1.95–2.02 Å
   W: 6 O at 1.91–2.12 Å, 1 W at 2.52 Å
   O: 0 to 1 Al at 1.86–2.01 Å, 0 to 1 Re at 1.95–2.02 Å, 1 to 2 W at 1.91–2.12 Å

* * *

## WReO6 polymorphs (±1.2 kcal/mol)

1) Fm-3m, 106.4 Å³ per formula unit, relative energy 0.8 kcal/mol; a = 7.522 Å
   Re (0.500, 0.500, 0.000): 6 O at 1.86 Å
   W (0.500, 0.500, 0.500): 6 O at 1.90 Å
   O (0.500, 0.500, 0.248): 1 Re at 1.86 Å, 1 W at 1.90 Å
2) P2_1, 106.8 Å³ per formula unit, relative energy 0.0 kcal/mol; a = 5.297 Å, b = 5.297 Å, c = 7.613 Å, β = 90.0 °
   Re (0.750, 0.500, 0.230): 6 O at 1.78–2.00 Å
   W (0.750, 0.500, 0.728): 6 O at 1.79–2.05 Å
   O (0.001, 0.754, 0.750): 1 Re at 1.86 Å, 1 W at 1.90 Å
   O (0.500, 0.246, 0.753): 1 Re at 1.86 Å, 1 W at 1.90 Å
   O (0.497, 0.750, 0.753): 1 Re at 1.86 Å, 1 W at 1.90 Å
   O (0.004, 0.250, 0.750): 1 Re at 1.86 Å, 1 W at 1.90 Å
   O (0.247, 0.000, 0.004): 1 Re at 1.78 Å, 1 W at 2.05 Å
   O (0.747, 0.500, 0.492): 1 W at 1.79 Å, 1 Re at 2.00 Å

* * *

## W3Re polymorphs (±3 kJ/mol)

A) Pm-3n, 62.7 Å³ per formula unit, relative energy 0.0 kJ/mol; a = 5.004 Å
   Re (0.000, 0.000, 0.000): 12 W at 2.80 Å
   W (0.250, 0.000, 0.500): 10 W at 2.50–3.06 Å, 4 Re at 2.80 Å

B) Cmmm, 62.1 Å³ per formula unit, relative energy 6.7 kJ/mol; a = 3.140 Å, b = 4.451 Å, c = 8.884 Å
   Re (0.000, 0.500, 0.000): 8 W at 2.70–3.13 Å, 6 Re at 2.72–3.14 Å
   W (0.000, 0.000, 0.752): 4 Re at 2.70–3.13 Å, 10 W at 2.72–3.16 Å
   W (0.500, 0.000, 0.500): 14 W at 2.72–3.16 Å

* * *

## Relaxed crystal structure (±0.05 eV per atom)

WRe3
Space group P6_3/mmc (No. 194), 8 atoms in the conventional cell
Cell: a = 5.536 Å, c = 4.516 Å
Re ×6; neighbours 8 Re at 2.76–2.78 Å, 4 W at 2.77 Å
W ×2; neighbours 12 Re at 2.77 Å, 6 W at 3.91 Å
Volume 59.9 Å³ per formula unit, formation energy 0.52 eV per formula unit